## Cu2AX3, space group Cc: formation energy in kJ/mol (computed, ±3 kJ/mol per atom)

| A \ X | S | Se | Te |
| --- | --- | --- | --- |
| Si | -356 | -250 | -92 |
| Ge | -268 | -206 | -88 |
| Sn | -270 |  | -123 |

---

## CuA3XS7, space group P6_3: formation energy in eV per formula unit (±0.03 eV per atom)

A \ X  Si      Ge      Sn
La     -22.88  -21.75  -21.56
Ce     -22.57  -21.44  -21.24
Pr     -22.20  -21.07  -20.84
Nd     -22.13  -21.00  -20.76
Sm     -21.81  -20.68  -20.45
Gd     -21.64  -20.51  -20.24
Tb     -21.65  -20.52
Dy     -21.73  -20.62
Ho     -21.67  -20.56
Er     -21.62  -20.51

---

## CuA3XSe7, space group P6_3: distance from A to its nearest neighbours in Å

A \ X	Si	Ge	Sn
La	2.98	2.98	2.96
Ce	2.95	2.95	2.93
Pr	2.93	2.94	2.92
Nd	2.93	2.92	2.90
Sm	2.91	2.90	2.88
Gd	2.89	2.88	2.85
Tb	2.88	2.86	2.84
Dy	2.87	2.85	